Relaxed crystal structure (calculated, from a machine-learned potential, ±0.03 eV/atom)

Bi6TiP2O16
Space group C2 (No. 5), 50 atoms in the conventional cell
Cell: a = 15.130 Å, b = 5.350 Å, c = 11.194 Å, β = 132.27 °
Ti ×2 at 0.5000 0.2665 0.5000
Bi ×4 at 0.3393 0.7024 0.5135
Bi ×4 at 0.4898 0.2523 0.8221
Bi ×4 at 0.1621 0.2501 0.1512
P ×4 at 0.6421 0.7791 0.7736
O ×4 at 0.5678 0.7621 0.8206
O ×4 at 0.8271 0.5158 0.6792
O ×2 at 0.0000 0.4925 0.0000
O ×4 at 0.3993 0.0189 0.3346
O ×4 at 0.7757 0.7986 0.9100
O ×4 at 0.5921 0.3177 0.4484
O ×4 at 0.6126 0.5542 0.6641
O ×4 at 0.8322 0.0189 0.6825
O ×2 at 0.5000 0.5028 0.0000
Volume 335.3 Å³ per formula unit, formation energy -1.910 eV/atom

---

Relaxed crystal structures (±0.03 eV per atom)

Bi2V3P6O24
Space group P1 (No. 1), 35 atoms in the conventional cell
Cell: a = 8.152 Å, b = 8.164 Å, c = 8.768 Å, α = 90.30 °, β = 116.70 °, γ = 119.22 °
V ×1 at 0.3093 0.6521 0.9509; neighbours 6 O at 1.83–1.98 Å
V ×1 at 0.7033 0.8593 0.5646; neighbours 6 O at 1.76–2.10 Å
V ×1 at 0.7041 0.3548 0.0371; neighbours 6 O at 1.72–2.07 Å
Bi ×1 at 0.0643 0.0374 0.0855; neighbours 3 O at 2.08–2.11 Å
Bi ×1 at 0.9677 0.4155 0.4981; neighbours 8 O at 2.28–2.92 Å
P ×1 at 0.1894 0.2428 0.7384; neighbours 4 O at 1.51–1.59 Å
P ×1 at 0.4682 0.9504 0.7400; neighbours 4 O at 1.46–1.59 Å
P ×1 at 0.8300 0.5693 0.7500; neighbours 4 O at 1.50–1.63 Å
P ×1 at 0.2138 0.4769 0.2522; neighbours 4 O at 1.50–1.55 Å
P ×1 at 0.5176 0.0412 0.2472; neighbours 4 O at 1.50–1.55 Å
P ×1 at 0.7669 0.7283 0.2413; neighbours 4 O at 1.53 Å
O ×1 at 0.6302 0.1145 0.9195; neighbours 1 P at 1.55 Å, 1 V at 1.88 Å
O ×1 at 0.7898 0.4882 0.9072; neighbours 1 P at 1.63 Å, 1 V at 1.72 Å
O ×1 at 0.4053 0.2814 0.8852; neighbours 1 P at 1.51 Å, 1 V at 1.93 Å
O ×1 at 0.0108 0.0374 0.7214; neighbours 1 P at 1.54 Å, 1 V at 1.90 Å
O ×1 at 0.1323 0.3854 0.7930; neighbours 1 P at 1.59 Å, 1 V at 1.96 Å, 1 Bi at 2.40 Å
O ×1 at 0.1659 0.2762 0.5612; neighbours 1 P at 1.52 Å, 1 Bi at 2.28 Å
O ×1 at 0.6376 0.9564 0.6923; neighbours 1 P at 1.59 Å, 1 V at 1.76 Å
O ×1 at 0.3852 0.7496 0.7870; neighbours 1 P at 1.58 Å, 1 V at 1.85 Å, 1 Bi at 2.92 Å
O ×1 at 0.0772 0.7078 0.8419; neighbours 1 P at 1.52 Å, 1 V at 1.98 Å
O ×1 at 0.3806 0.6512 0.4154; neighbours 1 P at 1.50 Å, 1 V at 2.01 Å
O ×1 at 0.2736 0.3233 0.2585; neighbours 1 P at 1.55 Å, 1 Bi at 2.10 Å
O ×1 at 0.6998 0.0739 0.4352; neighbours 1 P at 1.55 Å, 1 V at 2.10 Å, 1 Bi at 2.41 Å
O ×1 at 0.2901 0.9570 0.5970; neighbours 1 P at 1.46 Å
O ×1 at 0.7205 0.6822 0.7072; neighbours 1 P at 1.51 Å, 1 V at 1.93 Å
O ×1 at 0.7387 0.4019 0.6010; neighbours 1 P at 1.50 Å, 1 Bi at 2.37 Å
O ×1 at 0.9823 0.3750 0.2274; neighbours 1 P at 1.55 Å, 1 V at 2.05 Å, 1 Bi at 2.46 Å
O ×1 at 0.6165 0.2436 0.2147; neighbours 1 P at 1.54 Å, 1 V at 2.03 Å, 1 Bi at 2.45 Å
O ×1 at 0.3038 0.9783 0.2402; neighbours 1 P at 1.53 Å, 1 Bi at 2.11 Å
O ×1 at 0.7482 0.7555 0.4051; neighbours 1 P at 1.54 Å, 1 V at 1.89 Å
O ×1 at 0.8515 0.5978 0.2414; neighbours 1 P at 1.53 Å, 1 V at 2.07 Å, 1 Bi at 2.77 Å
O ×1 at 0.9175 0.9336 0.2354; neighbours 1 P at 1.54 Å, 1 Bi at 2.08 Å
O ×1 at 0.5396 0.6193 0.0719; neighbours 1 P at 1.53 Å, 1 V at 1.85 Å
O ×1 at 0.1875 0.5399 0.0837; neighbours 1 P at 1.52 Å, 1 V at 1.83 Å
O ×1 at 0.4905 0.8976 0.1164; neighbours 1 P at 1.50 Å, 1 V at 1.86 Å
Volume 435.7 Å³ per formula unit, formation energy -79.29 eV per formula unit

ZnBi2P2O9
Space group P2_12_12_1 (No. 19), 56 atoms in the conventional cell
Cell: a = 6.317 Å, b = 6.819 Å, c = 17.682 Å
Zn ×4 at 0.5284 0.4518 0.0248; neighbours 4 O at 1.97–2.02 Å
Bi ×4 at 0.0912 0.4669 0.1532; neighbours 6 O at 2.10–2.84 Å
Bi ×4 at 0.4519 0.2987 0.3117; neighbours 6 O at 2.07–2.92 Å
P ×4 at 0.0495 0.9758 0.1603; neighbours 4 O at 1.51–1.56 Å
P ×4 at 0.0167 0.4945 0.9814; neighbours 4 O at 1.50–1.57 Å
O ×4 at 0.9751 0.8163 0.5685; neighbours 1 P at 1.50 Å, 1 Zn at 1.99 Å
O ×4 at 0.0149 0.6832 0.9322; neighbours 1 P at 1.55 Å, 1 Bi at 2.14 Å
O ×4 at 0.2327 0.0255 0.7018; neighbours 1 P at 1.56 Å, 1 Bi at 2.15 Å
O ×4 at 0.4135 0.5251 0.1721; neighbours 3 Bi at 2.07–2.92 Å
O ×4 at 0.2158 0.5068 0.0344; neighbours 1 P at 1.57 Å, 1 Zn at 2.02 Å, 1 Bi at 2.26 Å
O ×4 at 0.5250 0.2370 0.6456; neighbours 1 P at 1.55 Å, 2 Bi at 2.15–2.81 Å
O ×4 at 0.5605 0.4108 0.9130; neighbours 1 P at 1.51 Å, 1 Zn at 2.01 Å, 1 Bi at 2.84 Å
O ×4 at 0.1054 0.5721 0.2849; neighbours 1 P at 1.53 Å, 2 Bi at 2.44–2.91 Å
O ×4 at 0.3343 0.0010 0.9616; neighbours 1 P at 1.53 Å, 1 Zn at 1.97 Å, 1 Bi at 2.61 Å
Volume 190.4 Å³ per formula unit, formation energy -27.90 eV per formula unit

Zn2BiPO6
Space group Pnma (No. 62), 40 atoms in the conventional cell
Cell: a = 11.859 Å, b = 5.256 Å, c = 7.789 Å
Zn ×4 at 0.9063 0.7500 0.7004; neighbours 5 O at 2.01–2.07 Å
Zn ×4 at 0.6024 0.2500 0.8063; neighbours 5 O at 1.97–2.07 Å
Bi ×4 at 0.9016 0.2500 0.9877; neighbours 5 O at 2.17–2.80 Å
P ×4 at 0.3020 0.2500 0.9759; neighbours 4 O at 1.52–1.55 Å
O ×8 at 0.4947 0.5026 0.3294; neighbours 2 Zn at 2.03 Å, 2 Bi at 2.17–2.24 Å
O ×8 at 0.3750 0.4929 0.9946; neighbours 1 P at 1.55 Å, 2 Zn at 2.07 Å
O ×4 at 0.2915 0.7500 0.6090; neighbours 1 P at 1.52 Å, 1 Zn at 2.01 Å
O ×4 at 0.2452 0.7500 0.2930; neighbours 1 P at 1.53 Å, 1 Zn at 1.97 Å, 1 Bi at 2.80 Å
Volume 121.4 Å³ per formula unit, formation energy -20.05 eV per formula unit